Crystal structures (computed, from a machine-learned potential, ±5 kJ/mol per atom)

### MgPb2Ti4O9F2
Space group Cm (No. 8), 36 atoms in the conventional cell
Cell: a = 15.394 Å, b = 3.830 Å, c = 10.883 Å, β = 134.66 °
Mg ×2 at 0.7088 0.5000 0.4489; neighbours 5 O at 1.99–2.02 Å
Ti ×2 at 0.8444 0.5000 0.8059; neighbours 5 O at 1.80–2.14 Å, 1 F at 2.25 Å
Ti ×2 at 0.1665 0.5000 0.2135; neighbours 5 O at 1.89–2.24 Å, 1 F at 2.12 Å
Ti ×2 at 0.3927 0.0000 0.4236; neighbours 5 O at 1.80–1.96 Å, 1 Ti at 2.76 Å
Ti ×2 at 0.6213 0.0000 0.5449; neighbours 6 O at 1.95–2.14 Å, 1 Ti at 2.76 Å
Pb ×2 at 0.3804 0.5000 0.1063; neighbours 3 F at 2.39–2.43 Å, 3 O at 2.57–2.78 Å
Pb ×2 at 0.5386 0.5000 0.7770; neighbours 5 O at 2.44–2.66 Å, 3 F at 2.65–2.92 Å
O ×2 at 0.8076 0.0000 0.7893; neighbours 3 Ti at 1.97–2.14 Å, 1 Pb at 2.78 Å
O ×2 at 0.2155 0.0000 0.2732; neighbours 3 Ti at 1.96–1.99 Å, 1 Mg at 1.99 Å
O ×2 at 0.6539 0.5000 0.5713; neighbours 3 Ti at 1.95–2.14 Å, 1 Mg at 2.02 Å
O ×2 at 0.3706 0.5000 0.4341; neighbours 3 Ti at 1.96–2.24 Å, 1 Pb at 2.66 Å
O ×2 at 0.4945 0.0000 0.0255; neighbours 2 Ti at 1.81–1.89 Å
O ×2 at 0.5502 0.0000 0.6494; neighbours 2 Ti at 1.88–2.06 Å, 2 Pb at 2.44 Å
O ×2 at 0.4388 0.0000 0.3111; neighbours 2 Ti at 1.80–2.08 Å, 2 Pb at 2.57 Å
O ×2 at 0.3805 0.0000 0.6801; neighbours 1 Ti at 1.80 Å, 1 Mg at 1.99 Å, 2 Pb at 2.66 Å
O ×2 at 0.6593 0.0000 0.3943; neighbours 2 Mg at 1.99 Å, 2 Ti at 2.05–2.09 Å
F ×2 at 0.7658 0.5000 0.9185; neighbours 1 Ti at 2.25 Å, 3 Pb at 2.43–2.65 Å
F ×2 at 0.2029 0.5000 0.0581; neighbours 1 Ti at 2.12 Å, 3 Pb at 2.39–2.92 Å
Volume 228.2 Å³ per formula unit, formation energy -4817 kJ/mol

---

### BaBiBS4
Space group C2/m (No. 12), 28 atoms in the conventional cell
Cell: a = 14.921 Å, b = 6.216 Å, c = 7.542 Å, β = 101.64 °
Ba ×4 at 0.1806 0.0000 0.1916; neighbours 9 S at 3.18–3.39 Å
Bi ×4 at 0.0481 0.5000 0.7585; neighbours 5 S at 2.49–3.16 Å
B ×4 at 0.1044 0.0000 0.6548; neighbours 3 S at 1.79–1.81 Å
S ×4 at 0.0342 0.0000 0.8209; neighbours 1 B at 1.79 Å, 2 Bi at 3.16 Å, 2 Ba at 3.18 Å
S ×8 at 0.1399 0.7504 0.5678; neighbours 1 B at 1.81 Å, 1 Bi at 2.68 Å, 2 Ba at 3.30–3.39 Å
S ×4 at 0.1623 0.5000 0.0497; neighbours 1 Bi at 2.49 Å, 3 Ba at 3.24–3.28 Å
Volume 171.3 Å³ per formula unit, formation energy -726 kJ/mol

---

### GaH5BP2NO9
Space group P2_1/c (No. 14), 76 atoms in the conventional cell
Cell: a = 9.349 Å, b = 8.209 Å, c = 9.570 Å, β = 103.62 °
Ga ×4 at 0.7908 0.8465 0.5660; neighbours 6 O at 1.91–2.03 Å
B ×4 at 0.6690 0.0631 0.3068; neighbours 4 O at 1.45–1.48 Å
P ×4 at 0.9263 0.9400 0.2953; neighbours 4 O at 1.52–1.56 Å
P ×4 at 0.5819 0.7593 0.7760; neighbours 4 O at 1.51–1.56 Å
H ×4 at 0.6068 0.0773 0.5003; neighbours 1 O at 0.96 Å
H ×4 at 0.1741 0.9946 0.9905; neighbours 1 N at 1.03 Å
H ×4 at 0.2794 0.8575 0.0981; neighbours 1 N at 1.02 Å
H ×4 at 0.1052 0.8107 0.0187; neighbours 1 N at 1.02 Å
H ×4 at 0.1438 0.9471 0.1523; neighbours 1 N at 1.03 Å
N ×4 at 0.1755 0.9025 0.0633; neighbours 4 H at 1.02 Å
O ×4 at 0.9182 0.8385 0.4263; neighbours 1 P at 1.52 Å, 1 Ga at 1.99 Å
O ×4 at 0.8873 0.6549 0.6544; neighbours 1 P at 1.53 Å, 1 Ga at 1.91 Å
O ×4 at 0.9222 0.9879 0.6960; neighbours 1 P at 1.52 Å, 1 Ga at 1.92 Å
O ×4 at 0.6490 0.8723 0.6842; neighbours 1 P at 1.51 Å, 1 Ga at 1.95 Å
O ×4 at 0.6914 0.0481 0.4647; neighbours 1 H at 0.96 Å, 1 B at 1.48 Å, 1 Ga at 2.03 Å
O ×4 at 0.6448 0.7167 0.4349; neighbours 1 P at 1.51 Å, 1 Ga at 1.94 Å
O ×4 at 0.5937 0.5793 0.7317; neighbours 1 B at 1.46 Å, 1 P at 1.55 Å
O ×4 at 0.8149 0.0846 0.2805; neighbours 1 B at 1.46 Å, 1 P at 1.56 Å
O ×4 at 0.4127 0.7888 0.7416; neighbours 1 B at 1.45 Å, 1 P at 1.56 Å
Volume 178.5 Å³ per formula unit, formation energy -3495 kJ/mol

---

### CuWO4
Space group P2_1/c (No. 14), 48 atoms in the conventional cell
Cell: a = 7.035 Å, b = 8.202 Å, c = 11.938 Å, β = 93.66 °
Cu ×4 at 0.7123 0.1333 0.8773; neighbours 5 O at 1.91–2.40 Å
Cu ×4 at 0.1397 0.9977 0.5932; neighbours 5 O at 1.92–2.09 Å
W ×4 at 0.3746 0.4268 0.8924; neighbours 5 O at 1.75–2.09 Å
W ×4 at 0.9126 0.1304 0.1450; neighbours 4 O at 1.73–1.80 Å
O ×4 at 0.4490 0.2751 0.3758; neighbours 1 W at 1.75 Å, 1 Cu at 2.00 Å
O ×4 at 0.8757 0.9302 0.5674; neighbours 1 W at 1.86 Å, 2 Cu at 1.94–2.00 Å
O ×4 at 0.2493 0.6997 0.4683; neighbours 1 W at 1.80 Å, 1 Cu at 1.92 Å
O ×4 at 0.4011 0.0478 0.5672; neighbours 2 W at 1.90–2.09 Å, 1 Cu at 1.93 Å
O ×4 at 0.0244 0.9411 0.1189; neighbours 1 W at 1.78 Å, 1 Cu at 1.95 Å
O ×4 at 0.2069 0.8725 0.7258; neighbours 1 W at 1.80 Å, 2 Cu at 1.92–2.40 Å
O ×4 at 0.6577 0.4871 0.2423; neighbours 1 W at 1.76 Å, 1 Cu at 1.91 Å
O ×4 at 0.0929 0.2263 0.6647; neighbours 1 W at 1.73 Å, 1 Cu at 2.09 Å
Volume 85.9 Å³ per formula unit, formation energy -970 kJ/mol

---

### Pd3S
Space group Cmcm (No. 63), 16 atoms in the conventional cell
Cell: a = 7.365 Å, b = 5.337 Å, c = 6.151 Å
Pd ×8 at 0.3048 0.3436 0.2500; neighbours 2 S at 2.32–2.40 Å
Pd ×4 at 0.0000 0.5000 0.5000; neighbours 2 S at 2.28 Å
S ×4 at 0.5000 0.3151 0.7500; neighbours 6 Pd at 2.28–2.40 Å
Volume 60.5 Å³ per formula unit, formation energy -96 kJ/mol

---

### MgFeTiO4
Space group Imm2 (No. 44), 14 atoms in the conventional cell
Cell: a = 3.842 Å, b = 4.185 Å, c = 9.271 Å
Mg ×2 at 0.0000 0.0000 0.1751; neighbours 5 O at 1.96–2.16 Å
Ti ×2 at 0.5000 0.5000 0.2613; neighbours 6 O at 1.88–2.09 Å
Fe ×2 at 0.5000 0.0000 0.4835; neighbours 6 O at 2.02–2.33 Å
O ×2 at 0.5000 0.5000 0.4638; neighbours 1 Ti at 1.88 Å, 1 Mg at 1.96 Å, 2 Fe at 2.10 Å
O ×2 at 0.5000 0.0000 0.2578; neighbours 2 Mg at 2.07 Å, 1 Fe at 2.09 Å, 2 Ti at 2.09 Å
O ×2 at 0.5000 0.5000 0.0522; neighbours 1 Ti at 1.94 Å, 2 Fe at 2.02 Å
O ×2 at 0.0000 0.5000 0.2348; neighbours 2 Ti at 1.94 Å, 2 Mg at 2.16 Å, 1 Fe at 2.33 Å
Volume 74.5 Å³ per formula unit, formation energy -1706 kJ/mol

---

### HfNiAs
Space group Pnma (No. 62), 12 atoms in the conventional cell
Cell: a = 6.398 Å, b = 3.820 Å, c = 7.292 Å
Hf ×4 at 0.9832 0.7500 0.3153; neighbours 6 As at 2.73–3.46 Å, 6 Ni at 2.84–2.98 Å, 6 Hf at 3.31–3.82 Å
Ni ×4 at 0.3388 0.7500 0.5726; neighbours 4 As at 2.36–2.46 Å, 6 Hf at 2.84–2.98 Å, 2 Ni at 3.00 Å
As ×4 at 0.2205 0.7500 0.8896; neighbours 4 Ni at 2.36–2.46 Å, 6 Hf at 2.73–3.46 Å
Volume 44.5 Å³ per formula unit, formation energy -273 kJ/mol

---

### Ag6HgGeSe6
Space group Pmn2_1 (No. 31), 28 atoms in the conventional cell
Cell: a = 7.896 Å, b = 7.694 Å, c = 10.565 Å
Ag ×2 at 0.5000 0.8912 0.9821; neighbours 4 Se at 2.61–2.89 Å
Ag ×4 at 0.7378 0.4031 0.1511; neighbours 4 Se at 2.66–2.76 Å
Ag ×4 at 0.6910 0.1147 0.8118; neighbours 4 Se at 2.64–3.05 Å
Ag ×2 at 0.5000 0.7557 0.4736; neighbours 3 Se at 2.58–2.62 Å
Hg ×2 at 0.5000 0.5197 0.8493; neighbours 2 Se at 2.49–2.53 Å
Ge ×2 at 0.5000 0.2503 0.4578; neighbours 4 Se at 2.33 Å
Se ×2 at 0.5000 0.2601 0.9901; neighbours 1 Hg at 2.49 Å, 5 Ag at 2.66–2.84 Å
Se ×2 at 0.5000 0.0174 0.3154; neighbours 1 Ge at 2.34 Å, 3 Ag at 2.62–2.64 Å
Se ×4 at 0.7599 0.7389 0.0879; neighbours 1 Ge at 2.34 Å, 3 Ag at 2.61–2.67 Å
Se ×2 at 0.5000 0.4912 0.3238; neighbours 1 Ge at 2.33 Å, 3 Ag at 2.58–2.70 Å
Se ×2 at 0.5000 0.7945 0.7181; neighbours 1 Hg at 2.53 Å, 6 Ag at 2.60–3.05 Å
Volume 320.9 Å³ per formula unit, formation energy -290 kJ/mol

Crystal structures (±1.5 kcal/mol per atom)

CrCl3O
Space group P2_1/c (No. 14), 40 atoms in the conventional cell
Cell: a = 5.702 Å, b = 13.632 Å, c = 11.253 Å, β = 98.21 °
Cr ×4 at 0.4479 0.4946 0.2787; neighbours 1 O at 1.54 Å, 4 Cl at 2.16–2.33 Å
Cr ×4 at 0.0351 0.2975 0.2347; neighbours 1 O at 1.54 Å, 4 Cl at 2.16–2.33 Å
Cl ×4 at 0.5835 0.5704 0.1346; neighbours 1 Cr at 2.16 Å
Cl ×4 at 0.8001 0.4797 0.3839; neighbours 1 Cr at 2.19 Å
Cl ×4 at 0.1355 0.4399 0.1384; neighbours 2 Cr at 2.33 Å
Cl ×4 at 0.3468 0.3521 0.3749; neighbours 2 Cr at 2.32 Å
Cl ×4 at 0.9125 0.2193 0.3811; neighbours 1 Cr at 2.16 Å
Cl ×4 at 0.6765 0.3131 0.1368; neighbours 1 Cr at 2.19 Å
O ×4 at 0.3271 0.5747 0.3452; neighbours 1 Cr at 1.54 Å
O ×4 at 0.1504 0.2184 0.1641; neighbours 1 Cr at 1.54 Å
Volume 108.2 Å³ per formula unit, formation energy -130 kcal/mol

---

Mg6LaZr
Space group P4/mmm (No. 123), 8 atoms in the conventional cell
Cell: a = 6.521 Å, c = 4.615 Å
La ×1 at 0.0000 0.0000 0.5000; neighbours 12 Mg at 3.26–3.36 Å, 4 Zr at 4.61 Å, 2 La at 4.62 Å
Mg ×2 at 0.5000 0.0000 0.5000; neighbours 2 Zr at 3.26 Å, 2 La at 3.26 Å, 8 Mg at 3.26 Å
Mg ×4 at 0.2642 0.2642 0.0000; neighbours 8 Mg at 3.08–3.45 Å, 2 Zr at 3.17 Å, 2 La at 3.36 Å
Zr ×1 at 0.5000 0.5000 0.5000; neighbours 12 Mg at 3.17–3.26 Å, 4 La at 4.61 Å
Volume 196.3 Å³ per formula unit, formation energy 0 kcal/mol

---

HfMnGe
Space group P-62m (No. 189), 9 atoms in the conventional cell
Cell: a = 6.693 Å, c = 3.757 Å
Hf ×3 at 0.0000 0.4124 0.0000; neighbours 5 Ge at 2.76 Å, 6 Mn at 2.96–3.05 Å, 6 Hf at 3.50–3.76 Å
Mn ×3 at 0.0000 0.7550 0.5000; neighbours 4 Ge at 2.49–2.58 Å, 2 Mn at 2.84 Å, 6 Hf at 2.96–3.05 Å
Ge ×2 at 0.3333 0.6667 0.5000; neighbours 3 Mn at 2.58 Å, 6 Hf at 2.76 Å
Ge ×1 at 0.0000 0.0000 0.0000; neighbours 6 Mn at 2.49 Å, 3 Hf at 2.76 Å
Volume 48.6 Å³ per formula unit, formation energy -44 kcal/mol

---

CaMg14Si
Space group Amm2 (No. 38), 32 atoms in the conventional cell
Cell: a = 10.308 Å, b = 6.234 Å, c = 11.356 Å
Ca ×2 at 0.5000 0.5000 0.6786; neighbours 2 Si at 3.13 Å, 10 Mg at 3.21–3.25 Å
Mg ×2 at 0.0000 0.5000 0.6668; neighbours 12 Mg at 3.12–3.26 Å
Mg ×2 at 0.0000 0.0000 0.6706; neighbours 12 Mg at 3.12–3.30 Å
Mg ×4 at 0.5000 0.7596 0.4315; neighbours 1 Si at 2.92 Å, 8 Mg at 3.00–3.26 Å, 2 Ca at 3.24 Å
Mg ×4 at 0.0000 0.7448 0.4172; neighbours 12 Mg at 3.05–3.37 Å
Mg ×8 at 0.2469 0.7522 0.5799; neighbours 10 Mg at 3.09–3.32 Å, 1 Si at 3.14 Å, 1 Ca at 3.25 Å
Mg ×4 at 0.2405 0.0000 0.3348; neighbours 11 Mg at 3.09–3.30 Å, 1 Ca at 3.21 Å
Mg ×4 at 0.2729 0.5000 0.3230; neighbours 1 Si at 3.04 Å, 11 Mg at 3.10–3.37 Å
Si ×2 at 0.5000 0.0000 0.6517; neighbours 8 Mg at 2.92–3.14 Å, 2 Ca at 3.13 Å
Volume 364.9 Å³ per formula unit, formation energy 5 kcal/mol

---

UNiSn
Space group F-43m (No. 216), 12 atoms in the conventional cell
Cell: a = 6.651 Å
U ×4 at 0.7500 0.7500 0.2500; neighbours 4 Sn at 2.88 Å, 6 Ni at 3.33 Å, 12 U at 4.70 Å
Ni ×4 at 0.2500 0.7500 0.2500; neighbours 4 Sn at 2.88 Å, 6 U at 3.33 Å
Sn ×4 at 0.5000 0.0000 0.5000; neighbours 4 Ni at 2.88 Å, 4 U at 2.88 Å
Volume 73.6 Å³ per formula unit, formation energy 24 kcal/mol

---

Na3Pt9B5
Space group Cmcm (No. 63), 68 atoms in the conventional cell
Cell: a = 5.518 Å, b = 11.427 Å, c = 15.036 Å
Na ×4 at 0.0000 0.1874 0.7500; neighbours 2 Na at 2.87 Å, 2 B at 2.93 Å, 12 Pt at 2.96–3.39 Å
Na ×8 at 0.5000 0.4398 0.0856; neighbours 2 Na at 2.87–2.92 Å, 12 Pt at 3.06–3.27 Å
B ×8 at 0.5000 0.0545 0.1455; neighbours 6 Pt at 2.09–2.27 Å
B ×8 at 0.0000 0.3110 0.0269; neighbours 6 Pt at 2.08–2.20 Å
B ×4 at 0.5000 0.2733 0.7500; neighbours 4 Pt at 2.12–2.17 Å, 2 Na at 2.93 Å
Pt ×4 at 0.0000 0.5000 0.0000; neighbours 4 B at 2.20–2.27 Å, 6 Pt at 2.78 Å, 4 Na at 3.12 Å
Pt ×8 at 0.2466 0.0845 0.2500; neighbours 3 B at 2.12 Å, 6 Pt at 2.72–3.13 Å, 4 Na at 2.96–3.39 Å
Pt ×8 at 0.0000 0.3719 0.1569; neighbours 3 B at 2.08–2.17 Å, 6 Pt at 2.78–3.13 Å, 4 Na at 3.06–3.17 Å
Pt ×16 at 0.2511 0.1841 0.0803; neighbours 3 B at 2.12–2.24 Å, 6 Pt at 2.75–2.85 Å, 4 Na at 3.12–3.25 Å
Volume 237.0 Å³ per formula unit, formation energy -123 kcal/mol